# Polymorphs of TbH3 (computed, ±0.6 kcal/mol)

a) P-3c1, 37.9 Å³ per formula unit, relative energy 0.0 kcal/mol
   Tb: 11 H at 2.13–2.48 Å
   H: 4 Tb at 2.25–2.48 Å
   H: 3 Tb at 2.14 Å
   H: 3 Tb at 2.13 Å

b) P6_3/mmc, 38.0 Å³ per formula unit, relative energy 0.4 kcal/mol
   Tb: 11 H at 2.11–2.35 Å
   H: 3 Tb at 2.11 Å
   H: 4 Tb at 2.25–2.35 Å

c) Fm-3m, 34.0 Å³ per formula unit, relative energy 5.1 kcal/mol
   Tb: 14 H at 2.23–2.57 Å
   H: 6 Tb at 2.57 Å
   H: 4 Tb at 2.23 Å

* * *

# Polymorphs of Sr2TbHfO6 (±7 meV/atom)

1) Fm-3m, 145.3 Å³ per formula unit, relative energy 47 meV/atom
   Sr: 12 O at 2.95 Å
   Tb: 6 O at 2.12 Å
   Hf: 6 O at 2.06 Å
   O: 1 Hf at 2.06 Å, 1 Tb at 2.12 Å, 4 Sr at 2.95 Å

2) Pn-3, 142.0 Å³ per formula unit, relative energy 0 meV/atom
   Sr: 12 O at 2.92 Å
   Sr: 12 O at 2.53–3.33 Å
   Tb: 6 O at 2.14 Å
   Hf: 6 O at 2.08 Å
   O: 1 Hf at 2.08 Å, 1 Tb at 2.14 Å, 4 Sr at 2.53–3.33 Å

* * *

# Crystal structure (±0.05 eV per atom)

### Tb3Hg
Space group Pm-3m (No. 221), 4 atoms in the conventional cell
Cell: a = 4.748 Å
Tb ×3 at 0.0000 0.5000 0.5000; neighbours 14 Tb at 3.36–4.75 Å, 4 Hg at 3.36 Å
Hg ×1 at 0.0000 0.0000 0.0000; neighbours 12 Tb at 3.36 Å
Volume 107.0 Å³ per formula unit, formation energy −1.04 eV per formula unit
Same arrangement of atoms: Pm3Ti, Rb3Pt, Lu3Hg, Th3Pb

* * *

# Crystal structure (±5 kJ/mol per atom)

MgTbHg2
Space group Fm-3m (No. 225), 16 atoms in the conventional cell
Cell: a = 7.076 Å
Tb ×4 at 0.5000 0.5000 0.5000; neighbours 8 Hg at 3.06 Å, 6 Mg at 3.54 Å
Mg ×4 at 0.0000 0.5000 0.5000; neighbours 8 Hg at 3.06 Å, 6 Tb at 3.54 Å
Hg ×8 at 0.7500 0.7500 0.7500; neighbours 4 Tb at 3.06 Å, 4 Mg at 3.06 Å
Volume 88.6 Å³ per formula unit, formation energy -223 kJ/mol
Same arrangement of atoms: CaTmIn2, YbYZn2, YbYHg2, DyHoHg2

* * *

# Lowest-energy products of mixtures of solids, 0 K

TbI3 + PI3: no products of lower energy found
Bi2O3 + Nb2O5 -> 2 BiNbO4   −91 ± 19 kJ/mol
SrBr2 + Ni: no products of lower energy found
GeF4 + UF6: no products of lower energy found
AlF3 + Ta: no products of lower energy found
SnCl2 + 2 TiCl4 -> SnCl4 + 2 TiCl3   −2 ± 9 kJ/mol
TlI + SiI4: no products of lower energy found
LuBr3 + LiBr: no products of lower energy found

* * *

TbI3 + LuI3: no products of lower energy found
2 Al2Se3 + 21 Ni -> 4 Ni3Al + 3 Ni3Se2   -45 ± 30 kcal/mol
OsCl4 + SiCl4: no products of lower energy found

* * *

2 TbI3 + 3 Eu = 2 Tb + 3 EuI2   -514 ± 20 kJ/mol
GeF2 + 2 Cs = Ge + 2 CsF   -484 ± 10 kJ/mol
Ho2O3 + Lu2O3: no products of lower energy found

* * *

# Tb7QI12 (R-3), Q = Mn, Fe, Co and Ni (±0.03 eV per atom)

- Tb7MnI12: a 15.314 Å, c 10.555 Å, volume per formula unit 714.6 Å³, formation energy -26.36 eV per formula unit
- Tb7FeI12: a 15.295 Å, c 10.558 Å, volume per formula unit 713.0 Å³, formation energy -27.14 eV per formula unit
- Tb7CoI12: a 15.295 Å, c 10.548 Å, volume per formula unit 712.3 Å³, formation energy -27.80 eV per formula unit
- Tb7NiI12: a 15.322 Å, c 10.466 Å, volume per formula unit 709.2 Å³, formation energy -27.82 eV per formula unit

* * *

# Bond lengths by coordination number

bond,neighbours,"average length, median (Å)","average length, middle 80% (Å)",crystals,example
Tb–I,5,3.17,3.14–3.19,9,Tb7RuI12
Tb–I,6,3.05,3.04–3.06,8,CoTb7I12

* * *

# Lowest-energy products of mixtures of solids, 0 K

TbI3 + NaI: no products of lower energy found
NiF2 + Au: no products of lower energy found